# Crystal structures (calculated, ±5 kJ/mol per atom)

LiSr2Cd
Space group Fm-3m (No. 225), 16 atoms in the conventional cell
Cell: a = 8.153 Å
Sr ×8 at 0.7500 0.7500 0.2500; neighbours 4 Li at 3.53 Å, 4 Cd at 3.53 Å, 6 Sr at 4.08 Å
Li ×4 at 0.0000 0.0000 0.5000; neighbours 8 Sr at 3.53 Å
Cd ×4 at 0.0000 0.5000 0.5000; neighbours 8 Sr at 3.53 Å
Volume 135.5 Å³ per formula unit, formation energy -52 kJ/mol
Same arrangement of atoms: Tm2RuZn, Sc2NiCu, Ca2CdSn, LiTm2Au

Li2CdTl
Space group Fm-3m (No. 225), 16 atoms in the conventional cell
Cell: a = 6.609 Å
Li ×8 at 0.2500 0.7500 0.7500; neighbours 4 Tl at 2.86 Å, 4 Cd at 2.86 Å
Tl ×4 at 0.5000 0.0000 0.5000; neighbours 8 Li at 2.86 Å, 6 Cd at 3.30 Å
Cd ×4 at 0.5000 0.5000 0.5000; neighbours 8 Li at 2.86 Å, 6 Tl at 3.30 Å
Volume 72.2 Å³ per formula unit, formation energy -103 kJ/mol
Same arrangement of atoms: Li2TlSb, TbHoHg2, PrYIn2, Li2HgBi